Relaxed crystal structures (calculated, ±5 kJ/mol per atom)

### Mg14VGa
Space group P-6m2 (No. 187), 16 atoms in the conventional cell
Cell: a = 6.271 Å, c = 10.048 Å
Mg ×3 at 0.0021 0.5010 0.0000
Mg ×3 at 0.9985 0.4992 0.5000
Mg ×6 at 0.1619 0.8381 0.2492
Mg ×2 at 0.6667 0.3333 0.2492
V ×1 at 0.0000 0.0000 0.0000
Ga ×1 at 0.0000 0.0000 0.5000
Volume 342.2 Å³ per formula unit, formation energy 91 kJ/mol
Same arrangement of atoms: Mg14CoSn, NaMg14Ni, KNaMg14, SrMg14Nb

### Mg14WGa
Space group P-6m2 (No. 187), 16 atoms in the conventional cell
Cell: a = 6.210 Å, c = 9.963 Å
Mg ×3 at 0.6675 0.8337 0.0000
Mg ×3 at 0.6671 0.8336 0.5000
Mg ×6 at 0.8259 0.1741 0.2452
Mg ×2 at 0.3333 0.6667 0.2511
Ga ×1 at 0.6667 0.3333 0.5000
W ×1 at 0.6667 0.3333 0.0000
Volume 332.7 Å³ per formula unit, formation energy 199 kJ/mol
Same arrangement of atoms: Mg14YCo, Mg14CeCu, SrMg14Fe, LiMg14Hf

### Mg6WGa
Space group Amm2 (No. 38), 16 atoms in the conventional cell
Cell: a = 4.943 Å, b = 5.803 Å, c = 10.694 Å
Mg ×4 at 0.0000 0.2490 0.4224
Mg ×4 at 0.5000 0.7612 0.0827
Mg ×2 at 0.5000 0.0000 0.3219
Mg ×2 at 0.5000 0.5000 0.3240
Ga ×2 at 0.0000 0.5000 0.1696
W ×2 at 0.0000 0.0000 0.1744
Volume 153.4 Å³ per formula unit, formation energy 193 kJ/mol

### Mg14WGa
Space group Amm2 (No. 38), 32 atoms in the conventional cell
Cell: a = 10.137 Å, b = 6.099 Å, c = 10.788 Å
Mg ×2 at 0.0000 0.5000 0.6675
Mg ×2 at 0.0000 0.0000 0.6664
Mg ×4 at 0.5000 0.7498 0.4149
Mg ×4 at 0.0000 0.7517 0.4191
Mg ×8 at 0.2651 0.7453 0.5855
Mg ×4 at 0.2585 0.0000 0.3276
Mg ×4 at 0.2481 0.5000 0.3317
Ga ×2 at 0.5000 0.0000 0.6701
W ×2 at 0.5000 0.5000 0.6687
Volume 333.5 Å³ per formula unit, formation energy 211 kJ/mol

### MgY2Ga
Space group Fm-3m (No. 225), 16 atoms in the conventional cell
Cell: a = 7.264 Å
Y ×8 at 0.7500 0.7500 0.7500
Mg ×4 at 0.5000 0.0000 0.5000
Ga ×4 at 0.5000 0.5000 0.5000
Volume 95.8 Å³ per formula unit, formation energy -158 kJ/mol
Same arrangement of atoms: LiDy2In, Sr2AgSb, Tm2PdCu, Sc2CuAl

### Mg2ZnGa
Space group I4/mmm (No. 139), 8 atoms in the conventional cell
Cell: a = 4.283 Å, c = 7.963 Å
Mg ×4 at 0.0000 0.5000 0.7500
Zn ×2 at 0.0000 0.0000 0.0000
Ga ×2 at 0.5000 0.5000 0.0000
Volume 73.0 Å³ per formula unit, formation energy -33 kJ/mol
Same arrangement of atoms: Pd2CuAg, TlIn2Bi, ScAg2Sn